# Crystal structures of NiI2O6 (computed, ±1.4 kcal/mol)

a) P2_1/c, 127.6 Å³ per formula unit, relative energy 12.0 kcal/mol; a = 6.592 Å, b = 10.670 Å, c = 8.329 Å, β = 119.4 °
   Ni: 5 O at 2.00–2.04 Å
   I: 3 O at 1.79–1.85 Å
   O: 1 I at 1.79–1.85 Å, 0 to 2 Ni at 2.00–2.04 Å
b) Pbcn, 125.4 Å³ per formula unit, relative energy 7.2 kcal/mol; a = 14.368 Å, b = 6.829 Å, c = 5.112 Å
   Ni: 6 O at 2.03–2.07 Å
   I: 3 O at 1.79–1.84 Å
   O: 1 I at 1.79–1.84 Å, 0 to 2 Ni at 2.03–2.07 Å
c) P-3, 116.6 Å³ per formula unit, relative energy 20.9 kcal/mol; a = 5.758 Å, c = 4.061 Å
   Ni: 6 O at 2.13 Å
   I: 3 O at 1.85 Å, 3 I at 3.33 Å
   O: 1 I at 1.85 Å, 1 Ni at 2.13 Å
d) P2_1, 127.7 Å³ per formula unit, relative energy 0.0 kcal/mol; a = 5.414 Å, b = 5.055 Å, c = 9.335 Å, β = 90.2 °
   Ni: 6 O at 2.04–2.09 Å
   I: 3 O at 1.81 Å
   O: 1 I at 1.81 Å, 1 Ni at 2.04–2.09 Å

# Crystal structures of NaMgNiIO6 (±7 meV/atom)

A) R3, 111.3 Å³ per formula unit, energy above the lowest 0 meV/atom
   Na: 6 O at 2.20–2.45 Å
   Mg: 6 O at 2.06–2.23 Å
   Ni: 6 O at 2.01–2.15 Å
   I: 6 O at 1.87 Å
   O: 1 I at 1.88 Å, 1 Mg at 2.06 Å, 1 Ni at 2.15 Å, 1 Na at 2.45 Å
   O: 1 I at 1.87 Å, 1 Ni at 2.01 Å, 1 Na at 2.20 Å, 1 Mg at 2.23 Å
B) P312, 110.1 Å³ per formula unit, energy above the lowest 139 meV/atom
   Na: 6 O at 2.33 Å
   Mg: 6 O at 2.16 Å
   Ni: 6 O at 2.00 Å
   I: 6 O at 1.89 Å
   O: 1 I at 1.89 Å, 1 Ni at 2.00 Å, 1 Mg at 2.16 Å, 1 Na at 2.33 Å
C) P312, 122.1 Å³ per formula unit, energy above the lowest 119 meV/atom
   Na: 6 O at 2.46 Å
   Mg: 6 O at 2.10 Å, 2 I at 2.62 Å
   Ni: 6 O at 2.10 Å
   I: 6 O at 1.88 Å, 2 Mg at 2.62 Å
   O: 1 I at 1.88 Å, 1 Ni at 2.10 Å, 1 Mg at 2.10 Å, 1 Na at 2.46 Å

# Mixtures of solids and their lowest-energy products at 0 K

NiI2 + TbI3: no products of lower energy found

Er2Se3 + Cd: no products of lower energy found

YBr3 + Tc: no products of lower energy found